## Polymorphs of TmAlO3 (calculated, ±7 meV/atom)

A) P6_3/mmc, 56.9 Å³ per formula unit, relative energy 99 meV/atom
   Tm: 8 O at 2.22–2.84 Å
   Al: 5 O at 1.81–1.96 Å
   O: 1 Al at 1.81 Å, 3 Tm at 2.22 Å
   O: 3 Al at 1.96 Å, 2 Tm at 2.84 Å
B) Pnma, 49.6 Å³ per formula unit, relative energy 0 meV/atom
   Tm: 10 O at 2.22–3.15 Å
   Al: 6 O at 1.89–1.92 Å
   O: 2 Al at 1.89 Å, 4 Tm at 2.22–3.15 Å
   O: 2 Al at 1.90–1.92 Å, 3 Tm at 2.25–2.55 Å

---

## Polymorphs of TmBO3 (±0.8 kcal/mol)

1) P6_3/m, 53.3 Å³ per formula unit, relative energy 9.4 kcal/mol
   Tm: 9 O at 2.29–2.62 Å
   Tm: 6 O at 2.29 Å
   B: 3 O at 1.36–1.38 Å
   O: 1 B at 1.38 Å, 3 Tm at 2.29–2.62 Å
   O: 1 B at 1.36 Å, 2 Tm at 2.29 Å

2) Ama2, 57.1 Å³ per formula unit, relative energy 0.0 kcal/mol
   Tm: 8 O at 2.22–2.79 Å
   B: 3 O at 1.36–1.38 Å
   O: 1 B at 1.38 Å, 3 Tm at 2.29–2.79 Å
   O: 1 B at 1.36 Å, 2 Tm at 2.22 Å

---

## Polymorphs of TmBi3 (±0.6 kcal/mol)

1) P6_3/mmc, 115.9 Å³ per formula unit, energy above the lowest 1.9 kcal/mol; a = 6.736 Å, c = 5.896 Å
   Tm (0.667, 0.333, 0.250): 12 Bi at 3.37–3.49 Å
   Bi (0.347, 0.174, 0.750): 8 Bi at 3.23–3.58 Å, 4 Tm at 3.37–3.49 Å
2) I4/mmm, 114.8 Å³ per formula unit, energy above the lowest 0.0 kcal/mol; a = 4.566 Å, c = 11.012 Å
   Tm (0.500, 0.500, 0.500): 12 Bi at 3.23–3.58 Å, 4 Tm at 4.57 Å
   Bi (0.000, 0.500, 0.250): 8 Bi at 3.23–3.58 Å, 4 Tm at 3.58 Å
   Bi (0.000, 0.000, 0.500): 4 Tm at 3.23 Å, 8 Bi at 3.58 Å